Crystal structures (calculated, ±0.03 eV/atom)

Li7Zr3NbTe4O24
Space group R3 (No. 146), 117 atoms in the conventional cell
Cell: a = 5.131 Å, c = 54.808 Å
Li ×3 at 0.0000 0.0000 0.4474; neighbours 6 O at 1.97–2.30 Å
Li ×3 at 0.3333 0.6667 0.6134; neighbours 6 O at 1.97–2.32 Å
Li ×3 at 0.3333 0.6667 0.3641; neighbours 6 O at 1.97–2.32 Å
Li ×3 at 0.6667 0.3333 0.6523; neighbours 6 O at 1.97–2.44 Å
Li ×3 at 0.6667 0.3333 0.5293; neighbours 6 O at 2.00–2.30 Å
Li ×3 at 0.6667 0.3333 0.4029; neighbours 6 O at 1.97–2.44 Å
Li ×3 at 0.0000 0.0000 0.5664; neighbours 3 O at 1.98 Å
Zr ×3 at 0.6667 0.3333 0.3341; neighbours 6 O at 2.05–2.12 Å
Zr ×3 at 0.3333 0.6667 0.4183; neighbours 6 O at 2.04–2.12 Å
Zr ×3 at 0.6667 0.3333 0.5836; neighbours 6 O at 2.04–2.12 Å
Nb ×3 at 0.0000 0.0000 0.4996; neighbours 6 O at 1.96–1.98 Å
Te ×3 at 0.0000 0.0000 0.3751; neighbours 6 O at 1.90–1.92 Å
Te ×3 at 0.3333 0.6667 0.5401; neighbours 6 O at 1.89–1.93 Å
Te ×3 at 0.6667 0.3333 0.4591; neighbours 6 O at 1.89–1.91 Å
Te ×3 at 0.0000 0.0000 0.6243; neighbours 6 O at 1.90–1.92 Å
O ×9 at 0.9727 0.6168 0.4379; neighbours 1 Te at 1.91 Å, 2 Li at 1.97–2.44 Å, 1 Zr at 2.04 Å
O ×9 at 0.9796 0.6938 0.3538; neighbours 1 Te at 1.92 Å, 2 Li at 1.97–2.44 Å, 1 Zr at 2.05 Å
O ×9 at 0.0476 0.7057 0.5198; neighbours 1 Te at 1.93 Å, 1 Nb at 1.98 Å, 1 Li at 2.00 Å
O ×9 at 0.2914 0.9648 0.6432; neighbours 1 Te at 1.90 Å, 2 Li at 1.97–2.32 Å, 1 Zr at 2.12 Å
O ×9 at 0.2911 0.9647 0.3940; neighbours 1 Te at 1.90 Å, 2 Li at 1.97–2.32 Å, 1 Zr at 2.12 Å
O ×9 at 0.9373 0.2695 0.4782; neighbours 1 Te at 1.89 Å, 1 Nb at 1.96 Å, 1 Li at 2.30 Å
O ×9 at 0.3738 0.9945 0.5589; neighbours 1 Te at 1.89 Å, 2 Li at 1.98–2.30 Å, 1 Zr at 2.12 Å
O ×9 at 0.3062 0.2866 0.6031; neighbours 1 Te at 1.92 Å, 1 Li at 1.97 Å, 1 Zr at 2.04 Å
Volume 416.6 Å³ per formula unit, formation energy -2.286 eV/atom

---

Li9Ti12NbO30
Space group R3 (No. 146), 156 atoms in the conventional cell
Cell: a = 5.063 Å, c = 69.686 Å
Li ×3 at 0.0000 0.0000 0.0262; neighbours 6 O at 2.03–2.35 Å
Li ×3 at 0.0000 0.0000 0.2455; neighbours 3 O at 1.94 Å
Li ×3 at 0.3333 0.6667 0.2753; neighbours 6 O at 1.96–2.36 Å
Li ×3 at 0.3333 0.6667 0.0547; neighbours 3 O at 1.91 Å
Li ×3 at 0.3333 0.6667 0.1410; neighbours 6 O at 2.02–2.31 Å
Li ×3 at 0.3333 0.6667 0.1930; neighbours 6 O at 2.03–2.31 Å
Li ×3 at 0.6667 0.3333 0.3078; neighbours 6 O at 2.02–2.32 Å
Li ×3 at 0.6667 0.3333 0.2234; neighbours 6 O at 1.96–2.45 Å
Li ×3 at 0.6667 0.3333 0.0765; neighbours 6 O at 1.97–2.39 Å
Ti ×3 at 0.0000 0.0000 0.1033; neighbours 6 O at 2.03 Å, 1 Ti at 2.56 Å
Ti ×3 at 0.0000 0.0000 0.1620; neighbours 6 O at 1.86–2.09 Å
Ti ×3 at 0.0000 0.0000 0.2042; neighbours 6 O at 1.84–2.11 Å
Ti ×3 at 0.0000 0.0000 0.0666; neighbours 6 O at 1.95–2.04 Å, 1 Ti at 2.56 Å
Ti ×3 at 0.0000 0.0000 0.2960; neighbours 6 O at 1.84–2.11 Å
Ti ×3 at 0.3333 0.6667 0.3286; neighbours 6 O at 1.86–2.10 Å
Ti ×3 at 0.3333 0.6667 0.0048; neighbours 6 O at 1.86–2.09 Å
Ti ×3 at 0.3333 0.6667 0.0990; neighbours 6 O at 1.89–2.06 Å
Ti ×3 at 0.3333 0.6667 0.2335; neighbours 6 O at 1.94 Å
Ti ×3 at 0.6667 0.3333 0.0375; neighbours 6 O at 1.84–2.11 Å
Ti ×3 at 0.6667 0.3333 0.1298; neighbours 6 O at 1.88–2.09 Å
Ti ×3 at 0.6667 0.3333 0.1717; neighbours 6 O at 1.86–2.09 Å
Nb ×3 at 0.6667 0.3333 0.2656; neighbours 6 O at 1.94–2.01 Å
O ×9 at 0.6894 0.9685 0.3173; neighbours 3 Ti at 1.86–2.11 Å, 1 Li at 2.02 Å
O ×9 at 0.9592 0.6634 0.0508; neighbours 2 Ti at 1.84–1.95 Å, 3 Li at 1.91–2.39 Å
O ×9 at 0.9694 0.6896 0.1829; neighbours 3 Ti at 1.86–2.11 Å, 1 Li at 2.03 Å
O ×9 at 0.0038 0.6234 0.2500; neighbours 1 Nb at 1.94 Å, 3 Li at 1.94–2.45 Å, 1 Ti at 1.95 Å
O ×9 at 0.0059 0.6512 0.1174; neighbours 3 Ti at 1.88–2.06 Å, 1 Li at 2.31 Å
O ×9 at 0.9465 0.3036 0.1507; neighbours 3 Ti at 1.86–2.09 Å, 1 Li at 2.02 Å
O ×9 at 0.9598 0.2987 0.2835; neighbours 1 Ti at 1.84 Å, 2 Li at 1.96–2.32 Å, 1 Nb at 2.01 Å
O ×9 at 0.2930 0.9635 0.0851; neighbours 3 Ti at 1.89–2.04 Å, 1 Li at 1.97 Å
O ×9 at 0.2918 0.9548 0.2171; neighbours 2 Ti at 1.84–1.94 Å, 2 Li at 1.96–2.31 Å
O ×9 at 0.6357 0.6139 0.0162; neighbours 3 Ti at 1.86–2.11 Å, 1 Li at 2.03 Å
Volume 515.7 Å³ per formula unit, formation energy -3.033 eV/atom